Mg2Nb2JO8 (C2/c), J = V, Mn, Fe, Co, Ni and Cu (calculated, ±0.7 kcal/mol per atom)

compound: Mg2Nb2VO8, Mg2Nb2MnO8, Mg2Nb2FeO8, Mg2Nb2CoO8, Mg2Nb2NiO8, Mg2Nb2CuO8
a (Å): 18.861, 19.140, 18.907, 18.789, 18.655, 18.806
b (Å): 5.927, 5.945, 5.930, 5.911, 5.889, 5.953
c (Å): 5.129, 5.144, 5.119, 5.121, 5.107, 5.086
β (°): 90.5, 90.1, 90.4, 90.2, 90.3, 91.4
volume per formula unit (Å³): 143.3, 146.3, 143.5, 142.2, 140.3, 142.3
energy of formation (kcal/mol): −860, −860, −825, −817, −815, −788

---

Mg2QW3S8 (R3m), Q = V, Mn, Fe, Co and Ni (±0.03 eV per atom)

| compound | a (Å) | c (Å) | volume per formula unit (Å³) | energy of formation (eV per formula unit) |
| --- | --- | --- | --- | --- |
| Mg2VW3S8 | 6.803 | 18.808 | 251.3 | -13.54 |
| Mg2MnW3S8 | 6.808 | 19.066 | 255.1 | -13.94 |
| Mg2FeW3S8 | 6.797 | 18.842 | 251.3 | -12.57 |
| Mg2CoW3S8 | 6.786 | 18.743 | 249.2 | -12.29 |
| Mg2NiW3S8 | 6.763 | 18.666 | 246.5 | -12.53 |